Relaxed crystal structures (calculated, ±5 kJ/mol per atom)

### Ho4Al
Space group I4/m (No. 87), 10 atoms in the conventional cell
Cell: a = 8.693 Å, c = 3.621 Å
Ho ×8 at 0.5836 0.7729 0.0000
Al ×2 at 0.0000 0.0000 0.0000
Volume 136.8 Å³ per formula unit, formation energy -84 kJ/mol
Same arrangement of atoms: Er4Al, Nd4Al, Y4Al, Lu4Al

---

### LiHo2Al
Space group Fm-3m (No. 225), 16 atoms in the conventional cell
Cell: a = 7.193 Å
Li ×4 at 0.5000 0.5000 0.0000
Ho ×8 at 0.2500 0.7500 0.7500
Al ×4 at 0.0000 0.5000 0.0000
Volume 93.0 Å³ per formula unit, formation energy -95 kJ/mol
Same arrangement of atoms: Ba2ZnGa, Sr2CdGe, Ho2PtZn

---

### HoMnAl
Space group Imma (No. 74), 12 atoms in the conventional cell
Cell: a = 5.495 Å, b = 5.543 Å, c = 7.659 Å
Ho ×4 at 0.5000 0.2500 0.3773
Mn ×4 at 0.7500 0.7500 0.2500
Al ×4 at 0.0000 0.0000 0.5000
Volume 58.3 Å³ per formula unit, formation energy -103 kJ/mol

---

### Ho6Mn4Al43
Space group P6_3/mcm (No. 193), 106 atoms in the conventional cell
Cell: a = 10.818 Å, c = 17.505 Å
Ho ×12 at 0.0000 0.4676 0.0954
Mn ×2 at 0.0000 0.0000 0.0000
Mn ×6 at 0.0000 0.2691 0.2500
Al ×12 at 0.5973 0.4519 0.2500
Al ×12 at 0.0000 0.8450 0.6159
Al ×12 at 0.4939 0.2469 0.0000
Al ×6 at 0.0000 0.8555 0.2500
Al ×8 at 0.6667 0.3333 0.1272
Al ×12 at 0.0000 0.7485 0.0301
Al ×24 at 0.3910 0.2332 0.1648
Volume 887.1 Å³ per formula unit, formation energy -1477 kJ/mol
Same arrangement of atoms: Tb6Cr4Al43, Y6Cr4Al43, Ho6V4Al43, Nd6V4Al43

---

### NdHoAl4
Space group F-43m (No. 216), 24 atoms in the conventional cell
Cell: a = 7.883 Å
Nd ×4 at 0.5000 0.0000 0.0000
Ho ×4 at 0.2500 0.2500 0.2500
Al ×16 at 0.8751 0.6249 0.6249
Volume 122.5 Å³ per formula unit, formation energy -329 kJ/mol
Same arrangement of atoms: LuNi4Cd, LaPt4In, YZrFe4, PrSmFe4

---

### HoNiAl2
Space group Cmcm (No. 63), 16 atoms in the conventional cell
Cell: a = 4.049 Å, b = 10.007 Å, c = 6.840 Å
Ho ×4 at 0.0000 0.4373 0.2500
Al ×8 at 0.5000 0.3458 0.9460
Ni ×4 at 0.5000 0.2148 0.2500
Volume 69.3 Å³ per formula unit, formation energy -259 kJ/mol

---

### HoNiAl4
Space group Cmcm (No. 63), 24 atoms in the conventional cell
Cell: a = 4.038 Å, b = 15.322 Å, c = 6.546 Å
Ho ×4 at 0.5000 0.8822 0.2500
Al ×4 at 0.0000 0.0000 0.5000
Al ×4 at 0.5000 0.9243 0.7500
Al ×8 at 0.0000 0.8117 0.5518
Ni ×4 at 0.0000 0.7259 0.2500
Volume 101.2 Å³ per formula unit, formation energy -336 kJ/mol

---

### HoNiAl
Space group Amm2 (No. 38), 24 atoms in the conventional cell
Cell: a = 8.524 Å, b = 5.361 Å, c = 9.067 Å
Ho ×4 at 0.2917 0.5000 0.1595
Ho ×4 at 0.1822 0.5000 0.8280
Al ×2 at 0.5000 0.5000 0.6608
Al ×4 at 0.5000 0.2472 0.9121
Al ×2 at 0.0000 0.5000 0.3592
Ni ×4 at 0.0000 0.7538 0.0958
Ni ×4 at 0.2599 0.5000 0.4945
Volume 51.8 Å³ per formula unit, formation energy -158 kJ/mol